## Crystal structure (calculated, ±5 kJ/mol per atom)

Ba3Ti2N4
Space group C2/c (No. 15), 36 atoms in the conventional cell
Cell: a = 12.308 Å, b = 9.100 Å, c = 5.914 Å, β = 92.15 °
Ba ×8 at 0.6167 0.3618 0.0496; neighbours 7 N at 2.79–3.61 Å
Ba ×4 at 0.5000 0.0964 0.7500; neighbours 6 N at 2.79–3.05 Å
Ti ×8 at 0.2927 0.8830 0.5736; neighbours 4 N at 1.95–2.04 Å, 1 Ti at 2.77 Å
N ×8 at 0.6438 0.3123 0.5282; neighbours 2 Ti at 1.95–2.04 Å, 5 Ba at 2.87–3.25 Å
N ×8 at 0.3186 0.9411 0.8892; neighbours 2 Ti at 1.95 Å, 5 Ba at 2.79–3.61 Å
Volume 165.5 Å³ per formula unit, formation energy -885 kJ/mol